Crystal structures (calculated, machine-learned potential, ±0.05 eV per atom)

### LaZn5
Space group P6/mmm (No. 191), 6 atoms in the conventional cell
Cell: a = 5.434 Å, c = 4.247 Å
La ×1 at 0.0000 0.0000 0.0000
Zn ×3 at 0.0000 0.5000 0.5000
Zn ×2 at 0.3333 0.6667 0.0000
Volume 108.6 Å³ per formula unit, formation energy -1.92 eV per formula unit
Same arrangement of atoms: CaZn5, EuZn5, YZn5, CeZn5

### LaZn
Space group Pm-3m (No. 221), 2 atoms in the conventional cell
Cell: a = 3.742 Å
La ×1 at 0.5000 0.5000 0.5000
Zn ×1 at 0.0000 0.0000 0.0000
Volume 52.4 Å³ per formula unit, formation energy -0.62 eV per formula unit
Same arrangement of atoms: YbAu, PrZn, PuTe, GdIn

### LaZn11
Space group I4_1/amd (No. 141), 48 atoms in the conventional cell, origin choice 2
Cell: a = 10.630 Å, c = 6.845 Å
La ×4 at 0.0000 0.7500 0.6250
Zn ×32 at 0.7943 0.3721 0.0715
Zn ×8 at 0.0000 0.0000 0.0000
Zn ×4 at 0.0000 0.2500 0.8750
Volume 193.4 Å³ per formula unit, formation energy -2.93 eV per formula unit
Same arrangement of atoms: EuZn11, CaZn11, PrZn11, NdZn11